# Relaxed crystal structures (computed, from a machine-learned potential, ±0.05 eV per atom)

### LuIr2
Space group Fd-3m (No. 227), 24 atoms in the conventional cell, origin choice 2
Cell: a = 7.436 Å
Lu ×8 at 0.6250 0.6250 0.6250; neighbours 12 Ir at 3.08 Å, 4 Lu at 3.22 Å
Ir ×16 at 0.2500 0.0000 0.2500; neighbours 6 Ir at 2.63 Å, 6 Lu at 3.08 Å
Volume 51.4 Å³ per formula unit, formation energy −2.38 eV per formula unit
Same arrangement of atoms: YZn2, Cr2Fe, NpMn2, SrRh2

### Cu2WS4
Space group I-42m (No. 121), 14 atoms in the conventional cell
Cell: a = 5.423 Å, c = 9.974 Å
Cu ×4 at 0.5000 0.0000 0.0000; neighbours 4 S at 2.32 Å, 2 W at 2.71 Å
W ×2 at 0.0000 0.0000 0.5000; neighbours 4 S at 2.23 Å, 4 Cu at 2.71 Å
S ×8 at 0.2359 0.7641 0.6304; neighbours 1 W at 2.23 Å, 2 Cu at 2.32 Å
Volume 146.7 Å³ per formula unit, formation energy −3.34 eV per formula unit

### Ta5BGe2
Space group I4/mcm (No. 140), 32 atoms in the conventional cell
Cell: a = 6.432 Å, c = 12.006 Å
Ta ×4 at 0.0000 0.0000 0.0000; neighbours 4 Ge at 2.50 Å, 2 B at 3.00 Å, 8 Ta at 3.07 Å
Ta ×16 at 0.1641 0.6641 0.3416; neighbours 3 Ge at 2.64–2.71 Å, 2 B at 2.64 Å, 11 Ta at 2.70–3.80 Å
Ge ×8 at 0.3652 0.8652 0.5000; neighbours 1 Ge at 2.45 Å, 8 Ta at 2.50–2.71 Å
B ×4 at 0.5000 0.5000 0.2500; neighbours 10 Ta at 2.64–3.00 Å
Volume 124.2 Å³ per formula unit, formation energy −2.60 eV per formula unit
Same arrangement of atoms: Y5Pd2Bi, Y5Pd2Sb

### Fe2C9O7F4
Space group Pnma (No. 62), 88 atoms in the conventional cell
Cell: a = 8.864 Å, b = 10.928 Å, c = 12.110 Å
Fe ×4 at 0.3293 0.7500 0.5833; neighbours 6 C at 1.81–2.00 Å, 1 Fe at 2.45 Å
Fe ×4 at 0.8497 0.2500 0.5709; neighbours 6 C at 1.82–2.00 Å, 1 Fe at 2.45 Å
C ×4 at 0.2211 0.2500 0.2280; neighbours 1 O at 1.14 Å, 1 Fe at 1.81 Å
C ×4 at 0.8756 0.7500 0.0753; neighbours 1 O at 1.16 Å, 2 Fe at 1.96–2.00 Å
C ×4 at 0.4453 0.7500 0.0645; neighbours 1 O at 1.13 Å, 1 Fe at 1.82 Å
C ×8 at 0.5353 0.3755 0.4020; neighbours 1 O at 1.14 Å, 1 Fe at 1.83 Å
C ×8 at 0.3382 0.3681 0.0531; neighbours 2 F at 1.35 Å, 2 Fe at 1.98–2.00 Å
C ×8 at 0.1640 0.6255 0.3280; neighbours 1 O at 1.14 Å, 1 Fe at 1.83 Å
O ×8 at 0.9523 0.4536 0.1099; neighbours 1 C at 1.14 Å
O ×4 at 0.0262 0.2500 0.8611; neighbours 1 C at 1.16 Å
O ×4 at 0.7515 0.2500 0.1809; neighbours 1 C at 1.14 Å
O ×8 at 0.3236 0.0490 0.7652; neighbours 1 C at 1.14 Å
O ×4 at 0.1828 0.2500 0.5631; neighbours 1 C at 1.13 Å
F ×8 at 0.9535 0.1244 0.3739; neighbours 1 C at 1.35 Å
F ×8 at 0.3037 0.4862 0.0315; neighbours 1 C at 1.35 Å
Volume 293.2 Å³ per formula unit, formation energy −19.31 eV per formula unit